Relaxed crystal structure (computed, ±0.03 eV per atom)

CuEu2O4
Space group I4/mmm (No. 139), 14 atoms in the conventional cell
Cell: a = 3.879 Å, c = 11.788 Å
Eu ×4 at 0.5000 0.5000 0.1489; neighbours 8 O at 2.28–2.62 Å
Cu ×2 at 0.0000 0.0000 0.0000; neighbours 4 O at 1.94 Å
O ×4 at 0.0000 0.5000 0.2500; neighbours 4 Eu at 2.28 Å
O ×4 at 0.5000 0.0000 0.5000; neighbours 2 Cu at 1.94 Å, 4 Eu at 2.62 Å
Volume 88.7 Å³ per formula unit, formation energy -18.87 eV per formula unit

* * *

Relaxed crystal structures (±0.05 eV/atom)

### CuEu2H4S2O12
Space group P2_1/c (No. 14), 42 atoms in the conventional cell
Cell: a = 6.320 Å, b = 6.726 Å, c = 10.779 Å, β = 98.37 °
Eu ×4 at 0.4216 0.5072 0.1806; neighbours 9 O at 2.36–2.50 Å
Cu ×2 at 0.5000 0.5000 0.5000; neighbours 4 O at 1.95 Å
H ×4 at 0.7458 0.7162 0.6225; neighbours 1 O at 0.97 Å
H ×4 at 0.7730 0.6191 0.3875; neighbours 1 O at 0.97 Å
S ×4 at 0.1403 0.6718 0.8708; neighbours 4 O at 1.44–1.50 Å
O ×4 at 0.6023 0.6829 0.6360; neighbours 1 H at 0.97 Å, 1 Cu at 1.95 Å, 2 Eu at 2.38–2.46 Å
O ×4 at 0.6223 0.6551 0.3740; neighbours 1 H at 0.97 Å, 1 Cu at 1.96 Å, 2 Eu at 2.45–2.49 Å
O ×4 at 0.2484 0.6954 0.7569; neighbours 1 S at 1.50 Å, 2 Eu at 2.48–2.50 Å
O ×4 at 0.3021 0.5575 0.9583; neighbours 1 S at 1.50 Å, 2 Eu at 2.43–2.50 Å
O ×4 at 0.9507 0.5484 0.8388; neighbours 1 S at 1.46 Å, 1 Eu at 2.36 Å
O ×4 at 0.0952 0.8608 0.9246; neighbours 1 S at 1.44 Å
Volume 226.6 Å³ per formula unit, formation energy -1.960 eV/atom

### Li7CoMn4O12
Space group P1 (No. 1), 24 atoms in the conventional cell
Cell: a = 4.974 Å, b = 5.734 Å, c = 7.648 Å, α = 77.95 °, β = 77.81 °, γ = 72.52 °
Li ×1 at 0.0220 0.4959 0.9878; neighbours 6 O at 1.99–2.31 Å
Li ×1 at 0.9819 0.8373 0.6764; neighbours 6 O at 2.02–2.24 Å
Li ×1 at 0.5070 0.3325 0.1537; neighbours 6 O at 2.07–2.27 Å
Li ×1 at 0.4886 0.6599 0.8300; neighbours 6 O at 1.96–2.30 Å
Li ×1 at 0.9955 0.1702 0.3344; neighbours 6 O at 1.99–2.13 Å
Li ×1 at 0.4972 0.0037 0.5162; neighbours 6 O at 2.06–2.30 Å
Li ×1 at 0.5008 0.1673 0.8309; neighbours 6 O at 2.02–2.10 Å
Mn ×1 at 0.0087 0.9972 0.9949; neighbours 6 O at 1.89–1.95 Å, 1 Mn at 2.80 Å
Mn ×1 at 0.9915 0.3334 0.6716; neighbours 6 O at 1.89–1.97 Å, 1 Mn at 2.80 Å
Mn ×1 at 0.0023 0.6692 0.3344; neighbours 6 O at 1.93–2.14 Å
Mn ×1 at 0.5028 0.8347 0.1624; neighbours 6 O at 1.89–2.11 Å
Co ×1 at 0.4950 0.4986 0.5057; neighbours 6 O at 1.90–1.96 Å
O ×1 at 0.2461 0.6762 0.0686; neighbours 3 Mn at 1.91–2.13 Å, 3 Li at 1.97–2.07 Å
O ×1 at 0.2166 0.0158 0.7569; neighbours 2 Mn at 1.89 Å, 4 Li at 2.02–2.12 Å
O ×1 at 0.7390 0.5215 0.2688; neighbours 2 Mn at 1.95 Å, 1 Co at 1.96 Å, 3 Li at 2.06–2.31 Å
O ×1 at 0.7605 0.8439 0.9356; neighbours 2 Mn at 1.89–1.93 Å, 4 Li at 2.03–2.30 Å
O ×1 at 0.2381 0.3506 0.4329; neighbours 2 Mn at 1.95–1.97 Å, 1 Co at 1.95 Å, 3 Li at 2.07–2.27 Å
O ×1 at 0.7516 0.1924 0.5860; neighbours 1 Co at 1.90 Å, 1 Mn at 1.91 Å, 4 Li at 2.02–2.10 Å
O ×1 at 0.7853 0.3171 0.9093; neighbours 2 Mn at 1.89 Å, 4 Li at 2.02–2.13 Å
O ×1 at 0.7334 0.6440 0.5925; neighbours 2 Mn at 1.92–2.14 Å, 1 Co at 1.92 Å, 3 Li at 1.96–2.15 Å
O ×1 at 0.2528 0.1403 0.0804; neighbours 2 Mn at 1.89–1.93 Å, 4 Li at 2.05–2.13 Å
O ×1 at 0.2383 0.4917 0.7282; neighbours 1 Mn at 1.89 Å, 1 Co at 1.90 Å, 4 Li at 2.02–2.13 Å
O ×1 at 0.7854 0.9930 0.2376; neighbours 3 Mn at 1.93–2.11 Å, 3 Li at 1.99–2.30 Å
O ×1 at 0.2597 0.8136 0.4048; neighbours 2 Mn at 1.93–1.99 Å, 1 Co at 1.94 Å, 3 Li at 2.10–2.24 Å
Volume 200.9 Å³ per formula unit, formation energy -2.104 eV/atom

### Ce3CI5
Space group P-1 (No. 2), 18 atoms in the conventional cell
Cell: a = 7.830 Å, b = 9.544 Å, c = 9.618 Å, α = 107.75 °, β = 97.23 °, γ = 105.20 °
Ce ×2 at 0.1070 0.0388 0.7718; neighbours 2 C at 2.63–2.64 Å, 5 I at 3.15–3.39 Å
Ce ×2 at 0.3865 0.1411 0.1869; neighbours 1 C at 2.33 Å, 5 I at 3.09–3.35 Å
Ce ×2 at 0.0269 0.7274 0.9203; neighbours 2 C at 2.64–2.66 Å, 5 I at 3.14–3.39 Å
C ×2 at 0.9094 0.9684 0.9574; neighbours 1 C at 1.42 Å, 5 Ce at 2.33–2.66 Å
I ×2 at 0.1781 0.7202 0.6290; neighbours 3 Ce at 3.16–3.35 Å
I ×2 at 0.0915 0.3752 0.8139; neighbours 3 Ce at 3.15–3.39 Å
I ×2 at 0.4525 0.8039 0.0941; neighbours 4 Ce at 3.25–3.32 Å
I ×2 at 0.2667 0.0865 0.4716; neighbours 3 Ce at 3.15–3.39 Å
I ×2 at 0.3612 0.4735 0.2822; neighbours 2 Ce at 3.09–3.14 Å
Volume 321.9 Å³ per formula unit, formation energy -1.462 eV/atom

### PrIrSb
Space group Pnma (No. 62), 12 atoms in the conventional cell
Cell: a = 7.335 Å, b = 4.572 Å, c = 7.845 Å
Pr ×4 at 0.0134 0.2500 0.8056; neighbours 6 Ir at 3.04–3.48 Å, 6 Sb at 3.18–3.33 Å, 6 Pr at 3.77–4.57 Å
Sb ×4 at 0.1781 0.2500 0.4131; neighbours 4 Ir at 2.67–2.80 Å, 6 Pr at 3.18–3.33 Å
Ir ×4 at 0.2964 0.2500 0.0885; neighbours 4 Sb at 2.67–2.80 Å, 6 Pr at 3.04–3.48 Å
Volume 65.8 Å³ per formula unit, formation energy -0.998 eV/atom

### CsCuLa2Se4
Space group Cmcm (No. 63), 32 atoms in the conventional cell
Cell: a = 4.302 Å, b = 14.956 Å, c = 14.764 Å
Cs ×4 at 0.0000 0.1058 0.7500; neighbours 9 Se at 3.49–4.74 Å
La ×8 at 0.0000 0.3655 0.9393; neighbours 6 Se at 2.92–3.08 Å
Cu ×4 at 0.5000 0.3354 0.7500; neighbours 4 Se at 2.49–2.51 Å
Se ×8 at 0.0000 0.2603 0.3876; neighbours 1 Cu at 2.49 Å, 3 La at 2.96–3.00 Å, 2 Cs at 3.57 Å
Se ×4 at 0.0000 0.4224 0.7500; neighbours 2 Cu at 2.51 Å, 2 La at 2.92 Å, 3 Cs at 3.49–4.74 Å
Se ×4 at 0.5000 0.5000 0.0000; neighbours 4 La at 3.08 Å, 2 Cs at 4.02 Å
Volume 237.5 Å³ per formula unit, formation energy -1.825 eV/atom

### Li4MnVP3O12
Space group P1 (No. 1), 42 atoms in the conventional cell
Cell: a = 8.325 Å, b = 8.338 Å, c = 9.049 Å, α = 90.06 °, β = 117.29 °, γ = 119.85 °
Li ×1 at 0.1871 0.2595 0.8585; neighbours 4 O at 1.90–2.13 Å
Li ×1 at 0.6329 0.9390 0.8951; neighbours 4 O at 1.93–2.00 Å
Li ×1 at 0.9316 0.6679 0.8550; neighbours 4 O at 1.87–2.19 Å
Li ×1 at 0.3223 0.7907 0.5790; neighbours 4 O at 1.99–2.15 Å
Li ×1 at 0.6736 0.1285 0.4415; neighbours 5 O at 1.99–2.29 Å
Li ×1 at 0.0683 0.3467 0.1456; neighbours 4 O at 1.91–2.12 Å
Li ×1 at 0.3867 0.0743 0.1059; neighbours 4 O at 1.94–1.98 Å
Li ×1 at 0.8038 0.7289 0.1416; neighbours 4 O at 1.91–2.11 Å
Mn ×1 at 0.7136 0.8417 0.5667; neighbours 6 O at 2.00–2.23 Å
Mn ×1 at 0.6999 0.3568 0.0459; neighbours 6 O at 2.09–2.21 Å
V ×1 at 0.3074 0.6510 0.9606; neighbours 6 O at 1.96–2.07 Å
V ×1 at 0.2910 0.1552 0.4346; neighbours 6 O at 1.94–2.11 Å
P ×1 at 0.2152 0.9499 0.7457; neighbours 4 O at 1.52–1.56 Å
P ×1 at 0.4871 0.5407 0.7509; neighbours 4 O at 1.51–1.54 Å
P ×1 at 0.8051 0.2626 0.7604; neighbours 4 O at 1.52–1.54 Å
P ×1 at 0.2100 0.7687 0.2420; neighbours 4 O at 1.52–1.57 Å
P ×1 at 0.4881 0.4491 0.2470; neighbours 4 O at 1.49–1.58 Å
P ×1 at 0.7947 0.0435 0.2513; neighbours 4 O at 1.50–1.58 Å
O ×1 at 0.3508 0.1432 0.8884; neighbours 1 P at 1.55 Å, 2 Li at 1.96–1.98 Å, 1 Mn at 2.17 Å
O ×1 at 0.3343 0.4992 0.8183; neighbours 1 P at 1.54 Å, 1 Li at 1.90 Å, 1 V at 1.96 Å
O ×1 at 0.3205 0.8329 0.8066; neighbours 1 P at 1.56 Å, 2 Li at 2.00–2.10 Å, 1 V at 2.06 Å
O ×1 at 0.6985 0.5674 0.8986; neighbours 1 P at 1.54 Å, 2 Li at 1.93–2.11 Å, 1 Mn at 2.21 Å
O ×1 at 0.7619 0.2089 0.9075; neighbours 1 P at 1.54 Å, 2 Li at 1.93–2.12 Å, 1 Mn at 2.14 Å
O ×1 at 0.5498 0.7356 0.7109; neighbours 1 P at 1.54 Å, 2 Li at 1.98–2.00 Å, 1 Mn at 2.19 Å
O ×1 at 0.2137 0.9770 0.5782; neighbours 1 P at 1.53 Å, 1 V at 2.03 Å, 1 Li at 2.15 Å
O ×1 at 0.3673 0.3743 0.5918; neighbours 1 P at 1.51 Å, 1 V at 1.94 Å
O ×1 at 0.9863 0.4806 0.8226; neighbours 1 P at 1.54 Å, 1 Li at 1.89 Å, 1 V at 1.97 Å
O ×1 at 0.8810 0.1434 0.7226; neighbours 1 P at 1.53 Å, 2 Li at 1.90–2.29 Å, 1 Mn at 2.23 Å
O ×1 at 0.6060 0.2238 0.5925; neighbours 1 P at 1.52 Å, 1 Li at 1.99 Å, 1 V at 2.08 Å
O ×1 at 0.9916 0.8374 0.7234; neighbours 1 P at 1.52 Å, 1 Li at 1.87 Å, 1 Mn at 2.11 Å
O ×1 at 0.0133 0.1483 0.2605; neighbours 1 P at 1.54 Å, 1 Li at 1.93 Å, 1 V at 2.09 Å
O ×1 at 0.4245 0.8524 0.4140; neighbours 1 P at 1.52 Å, 2 Li at 1.99–2.11 Å, 1 Mn at 2.21 Å
O ×1 at 0.1158 0.8845 0.2517; neighbours 1 P at 1.54 Å, 1 Li at 1.92 Å, 1 V at 2.11 Å
O ×1 at 0.0491 0.5542 0.2049; neighbours 1 P at 1.52 Å, 1 Li at 1.91 Å, 1 Mn at 2.15 Å
O ×1 at 0.5686 0.5796 0.4116; neighbours 1 P at 1.49 Å, 1 Mn at 2.00 Å
O ×1 at 0.8215 0.0074 0.4205; neighbours 1 P at 1.50 Å, 1 Li at 2.01 Å, 1 Mn at 2.08 Å
O ×1 at 0.3894 0.2381 0.2603; neighbours 1 P at 1.56 Å, 1 Li at 1.94 Å, 1 V at 2.06 Å
O ×1 at 0.2548 0.8019 0.0909; neighbours 1 P at 1.57 Å, 2 Li at 1.94–2.19 Å, 1 V at 2.04 Å
O ×1 at 0.2931 0.4458 0.0912; neighbours 1 P at 1.58 Å, 2 Li at 1.93–2.13 Å, 1 V at 2.07 Å
O ×1 at 0.6912 0.1599 0.2055; neighbours 1 P at 1.54 Å, 2 Li at 1.96–2.21 Å, 1 Mn at 2.18 Å
O ×1 at 0.6580 0.5016 0.1998; neighbours 1 P at 1.52 Å, 1 Li at 1.91 Å, 1 Mn at 2.09 Å
O ×1 at 0.6408 0.8477 0.1004; neighbours 1 P at 1.58 Å, 2 Li at 1.96–1.99 Å, 1 V at 2.06 Å
Volume 231.1 Å³ per formula unit, formation energy -2.598 eV/atom

* * *

Isostructural EuCuL, L = P, As, Sb and Bi, P6_3/mmc (No. 194)

compound: EuCuP, EuCuAs, EuCuSb, EuCuBi
a (Å): 4.093, 4.229, 4.481, 4.587
c (Å): 8.208, 8.247, 8.522, 8.553
volume per formula unit (Å³): 59.5, 63.9, 74.1, 77.9
formation energy from the elements (eV/atom): -0.983, -0.986, -0.891, -0.718

* * *

Relaxed crystal structure (±3 kJ/mol per atom)

### MgCu4Eu4O10
Space group P1 (No. 1), 19 atoms in the conventional cell
Cell: a = 5.356 Å, b = 5.563 Å, c = 8.658 Å, α = 107.90 °, β = 107.48 °, γ = 90.93 °
Eu ×1 at 0.4267 0.9073 0.7620
Eu ×1 at 0.6113 0.0900 0.2003
Eu ×1 at 0.9146 0.3976 0.8000
Eu ×1 at 0.1420 0.6455 0.2339
Mg ×1 at 0.9335 0.9949 0.5076
Cu ×1 at 0.0072 0.0132 0.9948
Cu ×1 at 0.5065 0.5120 0.0012
Cu ×1 at 0.6793 0.5764 0.4530
Cu ×1 at 0.3114 0.3508 0.5017
O ×1 at 0.7728 0.2835 0.0282
O ×1 at 0.7393 0.7408 0.9635
O ×1 at 0.2741 0.2903 0.0475
O ×1 at 0.2527 0.7613 0.9746
O ×1 at 0.8026 0.9581 0.7050
O ×1 at 0.0470 0.0479 0.3075
O ×1 at 0.2516 0.2443 0.7005
O ×1 at 0.5926 0.7689 0.3066
O ×1 at 0.1528 0.6910 0.5011
O ×1 at 0.7040 0.2857 0.5109
Volume 232.5 Å³ per formula unit, formation energy -4047 kJ/mol

* * *

Mixtures of solids and their lowest-energy products at 0 K

EuF3 + Pb: no products of lower energy found
GeSe + Be -> Ge + BeSe   -156 ± 11 kJ/mol
2 H2Se + Zr -> 2 H2 + ZrSe2   -442 ± 40 kJ/mol
Fe2O3 + H2O -> 2 FeHO2   -12 ± 20 kJ/mol
DyN + GaN: no products of lower energy found
2 Eu2S3 + Ru -> 4 EuS + RuS2   -174 ± 40 kJ/mol

* * *

2 EuF2 + TlF3 → 2 EuF3 + TlF   -95 ± 1.7 kcal/mol
3 MoO2 + 4 Er → 3 Mo + 2 Er2O3   -486 ± 6 kcal/mol
3 SnF4 + 4 Eu → 3 Sn + 4 EuF3   -645 ± 9 kcal/mol
OsS2 + PtS2: no products of lower energy found
Ho2O3 + HfO2: no products of lower energy found
ScCl3 + SnCl4: no products of lower energy found

* * *

EuF2 + Co: no products of lower energy found
3 OsBr4 + 4 Tb → 3 Os + 4 TbBr3   −30.55 ± 0.4 eV

* * *

EuF3 + AuF3: no products of lower energy found
FeS + Ce2S3: no products of lower energy found

* * *

EuF3 + Cs = CsF + EuF2   -36 ± 2 kcal/mol
PtS + PbS: no products of lower energy found
YBr3 + FeBr2: no products of lower energy found
HgTe + Na2Te: no products of lower energy found
8 FeSe + 4 Ti = 7 Fe + FeTi4Se8   -238 ± 18 kcal/mol
2 Nd2O3 + 3 Th = 4 Nd + 3 ThO2   -21 ± 6 kcal/mol
CrF3 + Pd: no products of lower energy found
VF5 + BeF2: no products of lower energy found

* * *

Median bond lengths in relaxed crystals

bond,neighbours,"average length, median (Å)","average length, middle 80% (Å)",crystals,example
Eu–F,6,2.22,2.20–2.50,7,Rb3EuF6
Eu–F,8,2.31,2.30–2.51,9,EuHfF7
Eu–F,9,2.38,2.35–2.55,4,KEuF4